## Crystal structures (calculated, ±1.2 kcal/mol per atom)

### CrUO9
Space group P2_1 (No. 4), 44 atoms in the conventional cell
Cell: a = 8.721 Å, b = 7.076 Å, c = 11.868 Å, β = 90.43 °
U ×2 at 0.8758 0.8192 0.6201; neighbours 6 O at 1.76–2.65 Å
U ×2 at 0.5352 0.8296 0.1673; neighbours 7 O at 1.79–3.25 Å
Cr ×2 at 0.0088 0.3196 0.6742; neighbours 4 O at 1.59–1.67 Å
Cr ×2 at 0.6241 0.3045 0.1163; neighbours 4 O at 1.59–1.69 Å
O ×2 at 0.4913 0.1457 0.1527; neighbours 1 Cr at 1.67 Å, 1 U at 2.28 Å
O ×2 at 0.6758 0.8210 0.6395; neighbours 1 U at 1.76 Å
O ×2 at 0.6549 0.8536 0.0463; neighbours 1 U at 1.79 Å
O ×2 at 0.5745 0.5217 0.1618; neighbours 1 Cr at 1.69 Å, 1 U at 2.21 Å
O ×2 at 0.8991 0.5134 0.6698; neighbours 1 Cr at 1.67 Å, 1 U at 2.25 Å
O ×2 at 0.0770 0.8196 0.6040; neighbours 1 U at 1.77 Å
O ×2 at 0.1398 0.3263 0.5719; neighbours 1 Cr at 1.67 Å, 1 U at 2.28 Å
O ×2 at 0.8974 0.1283 0.6598; neighbours 1 Cr at 1.67 Å, 1 U at 2.25 Å
O ×2 at 0.0967 0.3080 0.7916; neighbours 1 Cr at 1.59 Å, 1 U at 3.25 Å
O ×2 at 0.3607 0.7977 0.2439; neighbours 1 U at 1.79 Å
O ×2 at 0.6442 0.3043 0.9764; neighbours 1 Cr at 1.67 Å, 1 U at 2.31 Å
O ×2 at 0.7835 0.2435 0.1700; neighbours 1 Cr at 1.59 Å
O ×2 at 0.6130 0.8572 0.3117; neighbours 1 U at 1.85 Å
O ×2 at 0.6205 0.4320 0.4916; neighbours 1 O at 1.21 Å
O ×2 at 0.8985 0.8176 0.8427; neighbours 1 O at 1.29 Å, 1 U at 2.65 Å
O ×2 at 0.9339 0.9767 0.8895; neighbours 2 O at 1.24–1.29 Å
O ×2 at 0.6176 0.2619 0.4956; neighbours 1 O at 1.21 Å
O ×2 at 0.9704 0.9693 0.9909; neighbours 1 O at 1.24 Å
Volume 183.1 Å³ per formula unit, formation energy -382 kcal/mol

### CaRhO3
Space group Pm-3m (No. 221), 5 atoms in the conventional cell
Cell: a = 3.864 Å
Ca ×1 at 0.5000 0.5000 0.5000; neighbours 12 O at 2.73 Å
Rh ×1 at 0.0000 0.0000 0.0000; neighbours 6 O at 1.93 Å
O ×3 at 0.0000 0.0000 0.5000; neighbours 2 Rh at 1.93 Å, 4 Ca at 2.73 Å
Volume 57.7 Å³ per formula unit, formation energy -184 kcal/mol

### Li6Cr3FeP6O24
Space group P1 (No. 1), 40 atoms in the conventional cell
Cell: a = 8.201 Å, b = 8.231 Å, c = 8.806 Å, α = 62.30 °, β = 89.84 °, γ = 60.25 °
Li ×1 at 0.7602 0.9127 0.1387; neighbours 4 O at 1.96–2.32 Å
Li ×1 at 0.1816 0.0560 0.3599; neighbours 4 O at 1.90–2.07 Å
Li ×1 at 0.4288 0.3923 0.3644; neighbours 4 O at 1.92–2.05 Å
Li ×1 at 0.8373 0.9238 0.6368; neighbours 4 O at 1.91–2.04 Å
Li ×1 at 0.2661 0.0626 0.8589; neighbours 4 O at 1.95–2.43 Å
Li ×1 at 0.5937 0.5866 0.6354; neighbours 4 O at 1.93–2.05 Å
Cr ×1 at 0.1607 0.6881 0.4556; neighbours 6 O at 1.95–2.01 Å
Cr ×1 at 0.3652 0.2743 0.0692; neighbours 6 O at 1.91–2.01 Å
Cr ×1 at 0.6579 0.7024 0.9317; neighbours 6 O at 1.92–2.02 Å
Fe ×1 at 0.8660 0.2879 0.5469; neighbours 6 O at 1.96–2.07 Å
P ×1 at 0.7621 0.1999 0.2499; neighbours 4 O at 1.50–1.56 Å
P ×1 at 0.0469 0.4947 0.2468; neighbours 4 O at 1.52–1.54 Å
P ×1 at 0.4703 0.7766 0.2541; neighbours 4 O at 1.52 Å
P ×1 at 0.5488 0.2018 0.7458; neighbours 4 O at 1.52–1.54 Å
P ×1 at 0.9768 0.4856 0.7543; neighbours 4 O at 1.51–1.54 Å
P ×1 at 0.2622 0.7743 0.7503; neighbours 4 O at 1.50–1.57 Å
O ×1 at 0.3160 0.5607 0.9135; neighbours 1 P at 1.50 Å, 1 Cr at 1.91 Å
O ×1 at 0.5168 0.1631 0.9266; neighbours 1 P at 1.52 Å, 1 Cr at 1.97 Å, 1 Li at 2.02 Å
O ×1 at 0.9796 0.0148 0.3048; neighbours 1 P at 1.54 Å, 1 Li at 1.95 Å, 1 Cr at 1.98 Å
O ×1 at 0.1294 0.3438 0.9349; neighbours 1 P at 1.51 Å, 1 Cr at 1.94 Å, 1 Li at 2.43 Å
O ×1 at 0.6364 0.1243 0.2161; neighbours 1 P at 1.53 Å, 1 Li at 1.97 Å, 1 Cr at 1.99 Å
O ×1 at 0.7171 0.2297 0.4110; neighbours 1 P at 1.56 Å, 2 Li at 1.98–2.04 Å, 1 Fe at 2.07 Å
O ×1 at 0.0183 0.6514 0.3082; neighbours 1 P at 1.54 Å, 1 Li at 1.96 Å, 1 Cr at 1.97 Å
O ×1 at 0.2551 0.3801 0.2303; neighbours 1 P at 1.53 Å, 1 Li at 1.92 Å, 1 Cr at 1.99 Å
O ×1 at 0.3791 0.9974 0.2423; neighbours 1 P at 1.53 Å, 1 Li at 1.90 Å, 1 Cr at 2.01 Å
O ×1 at 0.3538 0.3677 0.5932; neighbours 1 P at 1.54 Å, 1 Cr at 1.96 Å, 1 Li at 2.05 Å
O ×1 at 0.6859 0.2823 0.7047; neighbours 1 P at 1.53 Å, 1 Li at 1.98 Å, 1 Fe at 2.03 Å
O ×1 at 0.9969 0.6719 0.6160; neighbours 1 P at 1.54 Å, 1 Li at 1.92 Å, 1 Cr at 1.95 Å
O ×1 at 0.0275 0.3066 0.3827; neighbours 1 P at 1.54 Å, 1 Li at 1.92 Å, 1 Fe at 1.96 Å
O ×1 at 0.3331 0.6960 0.2972; neighbours 1 P at 1.53 Å, 1 Li at 1.97 Å, 1 Cr at 1.99 Å
O ×1 at 0.6656 0.6113 0.4056; neighbours 1 P at 1.54 Å, 1 Fe at 1.98 Å, 1 Li at 2.05 Å
O ×1 at 0.6401 0.9817 0.7561; neighbours 1 P at 1.53 Å, 1 Li at 1.91 Å, 1 Cr at 2.02 Å
O ×1 at 0.7671 0.6025 0.7672; neighbours 1 P at 1.54 Å, 1 Li at 1.93 Å, 1 Cr at 1.99 Å
O ×1 at 0.0071 0.3253 0.6964; neighbours 1 P at 1.54 Å, 1 Li at 1.95 Å, 1 Fe at 1.98 Å
O ×1 at 0.3042 0.7454 0.5878; neighbours 1 P at 1.57 Å, 2 Li at 1.98–2.07 Å, 1 Cr at 2.01 Å
O ×1 at 0.3884 0.8511 0.7803; neighbours 1 P at 1.53 Å, 1 Li at 1.97 Å, 1 Cr at 1.99 Å
O ×1 at 0.8883 0.6425 0.0682; neighbours 1 P at 1.52 Å, 1 Cr at 1.95 Å, 1 Li at 2.32 Å
O ×1 at 0.0450 0.9584 0.6972; neighbours 1 P at 1.53 Å, 1 Li at 1.97 Å, 1 Fe at 2.00 Å
O ×1 at 0.5001 0.8112 0.0736; neighbours 1 P at 1.52 Å, 1 Cr at 1.98 Å, 1 Li at 2.00 Å
O ×1 at 0.7136 0.4122 0.0876; neighbours 1 P at 1.50 Å, 1 Cr at 1.92 Å
Volume 436.4 Å³ per formula unit, formation energy -2339 kcal/mol

### YScCd2
Space group P4/mmm (No. 123), 4 atoms in the conventional cell
Cell: a = 5.079 Å, c = 3.649 Å
Y ×1 at 0.5000 0.5000 0.0000; neighbours 8 Cd at 3.13 Å, 4 Sc at 3.59 Å, 2 Y at 3.65 Å
Sc ×1 at 0.0000 0.0000 0.0000; neighbours 8 Cd at 3.13 Å, 4 Y at 3.59 Å, 2 Sc at 3.65 Å
Cd ×2 at 0.0000 0.5000 0.5000; neighbours 4 Y at 3.13 Å, 4 Sc at 3.13 Å, 4 Cd at 3.59 Å
Volume 94.1 Å³ per formula unit, formation energy -30 kcal/mol

### NaNiP3O9
Space group Pcca (No. 54), 112 atoms in the conventional cell
Cell: a = 13.744 Å, b = 10.534 Å, c = 9.844 Å
Na ×8 at 0.3752 0.2517 0.9894; neighbours 6 O at 2.31–2.57 Å
Ni ×4 at 0.7500 0.0000 0.9719; neighbours 6 O at 2.03–2.09 Å
Ni ×4 at 0.5000 0.5000 0.5000; neighbours 6 O at 2.01–2.08 Å
P ×8 at 0.8523 0.5443 0.2364; neighbours 4 O at 1.48–1.60 Å
P ×8 at 0.6018 0.9753 0.7150; neighbours 4 O at 1.48–1.60 Å
P ×8 at 0.8749 0.2472 0.5453; neighbours 4 O at 1.48–1.59 Å
O ×8 at 0.1493 0.0692 0.6589; neighbours 1 P at 1.48 Å, 1 Ni at 2.03 Å, 1 Na at 2.57 Å
O ×8 at 0.5883 0.5830 0.8552; neighbours 1 P at 1.48 Å, 1 Ni at 2.07 Å, 1 Na at 2.37 Å
O ×8 at 0.9352 0.8533 0.1324; neighbours 2 P at 1.59 Å
O ×8 at 0.0518 0.3232 0.0291; neighbours 1 P at 1.48 Å, 1 Ni at 2.01 Å, 1 Na at 2.55 Å
O ×8 at 0.1800 0.3299 0.8428; neighbours 2 P at 1.59 Å
O ×8 at 0.8909 0.4510 0.1367; neighbours 1 P at 1.49 Å, 1 Ni at 2.08 Å, 1 Na at 2.45 Å
O ×8 at 0.2971 0.8178 0.0323; neighbours 1 P at 1.48 Å, 1 Ni at 2.03 Å, 1 Na at 2.51 Å
O ×8 at 0.1541 0.0624 0.3782; neighbours 1 P at 1.48 Å, 1 Ni at 2.09 Å, 1 Na at 2.31 Å
O ×4 at 0.7500 0.5000 0.7949; neighbours 2 P at 1.59 Å
O ×4 at 0.0000 0.0396 0.2500; neighbours 2 P at 1.59 Å
Volume 178.2 Å³ per formula unit, formation energy -762 kcal/mol

### Be2RhAu
Space group Fm-3m (No. 225), 16 atoms in the conventional cell
Cell: a = 5.641 Å
Be ×8 at 0.7500 0.2500 0.7500; neighbours 4 Rh at 2.44 Å, 4 Au at 2.44 Å
Rh ×4 at 0.0000 0.0000 0.5000; neighbours 8 Be at 2.44 Å, 6 Au at 2.82 Å
Au ×4 at 0.0000 0.0000 0.0000; neighbours 8 Be at 2.44 Å, 6 Rh at 2.82 Å
Volume 44.9 Å³ per formula unit, formation energy -40 kcal/mol

### Sr10Nb5N5O14
Space group Cm (No. 8), 68 atoms in the conventional cell
Cell: a = 12.473 Å, b = 12.613 Å, c = 8.877 Å, β = 132.76 °
Sr ×4 at 0.0099 0.8559 0.0147; neighbours 7 O at 2.45–3.07 Å, 2 N at 2.75–2.79 Å
Sr ×4 at 0.3079 0.3520 0.2119; neighbours 6 O at 2.43–3.01 Å, 2 N at 2.64 Å
Sr ×4 at 0.1117 0.3553 0.4177; neighbours 7 O at 2.48–3.05 Å, 2 N at 2.71–2.76 Å
Sr ×4 at 0.9105 0.3537 0.6166; neighbours 7 O at 2.46–3.07 Å, 2 N at 2.68–2.78 Å
Sr ×4 at 0.7189 0.3509 0.8275; neighbours 6 O at 2.43–3.02 Å, 2 N at 2.63 Å
Nb ×2 at 0.4202 0.5000 0.6159; neighbours 2 N at 1.83–2.29 Å, 3 O at 2.03–2.06 Å
Nb ×2 at 0.2139 0.5000 0.8191; neighbours 2 N at 1.85–2.30 Å, 4 O at 1.99–2.03 Å
Nb ×2 at 0.0163 0.5000 0.0233; neighbours 2 N at 1.84–2.34 Å, 4 O at 1.98–2.06 Å
Nb ×2 at 0.8121 0.5000 0.2228; neighbours 2 N at 1.84–2.32 Å, 4 O at 1.98–2.03 Å
Nb ×2 at 0.6085 0.5000 0.4258; neighbours 2 N at 1.83–2.31 Å, 3 O at 2.03–2.07 Å
N ×2 at 0.5985 0.5000 0.8792; neighbours 2 Nb at 1.83–2.32 Å, 4 Sr at 2.63–2.79 Å
N ×2 at 0.9895 0.5000 0.4891; neighbours 2 Nb at 1.84–2.30 Å, 4 Sr at 2.68–2.71 Å
N ×2 at 0.3865 0.5000 0.0915; neighbours 2 Nb at 1.85–2.31 Å, 4 Sr at 2.65–2.75 Å
N ×2 at 0.7849 0.5000 0.6920; neighbours 2 Nb at 1.83–2.34 Å, 4 Sr at 2.65–2.78 Å
N ×2 at 0.1983 0.5000 0.2847; neighbours 2 Nb at 1.84–2.29 Å, 4 Sr at 2.64–2.76 Å
O ×4 at 0.9924 0.6619 0.9874; neighbours 1 Nb at 2.06 Å, 5 Sr at 2.45–3.02 Å
O ×4 at 0.7875 0.6600 0.1847; neighbours 1 Nb at 2.03 Å, 5 Sr at 2.43–3.05 Å
O ×4 at 0.0862 0.1598 0.3906; neighbours 1 Nb at 2.03 Å, 5 Sr at 2.48–3.07 Å
O ×4 at 0.8950 0.1594 0.5806; neighbours 1 Nb at 2.03 Å, 5 Sr at 2.46–3.07 Å
O ×4 at 0.1900 0.6600 0.7829; neighbours 1 Nb at 2.03 Å, 5 Sr at 2.43–3.01 Å
O ×2 at 0.9006 0.5000 0.1009; neighbours 2 Nb at 1.98–2.00 Å, 4 Sr at 2.66–2.85 Å
O ×2 at 0.2906 0.5000 0.6825; neighbours 2 Nb at 1.99–2.06 Å, 4 Sr at 2.59–2.92 Å
O ×2 at 0.6787 0.5000 0.2714; neighbours 2 Nb at 1.98–2.07 Å, 4 Sr at 2.53–3.02 Å
O ×2 at 0.0812 0.5000 0.8726; neighbours 2 Nb at 1.98–2.01 Å, 4 Sr at 2.56–3.00 Å
Volume 512.7 Å³ per formula unit, formation energy -2002 kcal/mol

### LiVOF3
Space group C2 (No. 5), 24 atoms in the conventional cell
Cell: a = 12.940 Å, b = 4.608 Å, c = 4.609 Å, β = 110.07 °
Li ×2 at 0.5000 0.2399 0.0000; neighbours 4 F at 1.89–1.91 Å
Li ×2 at 0.5000 0.7537 0.5000; neighbours 4 F at 1.90–1.94 Å
V ×4 at 0.3106 0.2813 0.2893; neighbours 2 O at 1.63–2.03 Å, 4 F at 1.91–2.00 Å
O ×4 at 0.3005 0.5274 0.0271; neighbours 2 V at 1.63–2.03 Å
F ×4 at 0.4208 0.0416 0.2170; neighbours 2 Li at 1.89 Å, 1 V at 1.92 Å
F ×4 at 0.4218 0.4533 0.6339; neighbours 1 V at 1.91 Å, 2 Li at 1.91–1.94 Å
F ×4 at 0.3008 0.9617 0.5728; neighbours 2 V at 1.95–2.00 Å
Volume 64.5 Å³ per formula unit, formation energy -410 kcal/mol